Relaxed crystal structures (calculated, from a machine-learned potential, ±0.05 eV per atom)

KNaMg14
Space group P-6m2 (No. 187), 16 atoms in the conventional cell
Cell: a = 6.623 Å, c = 10.545 Å
K ×1 at 0.0000 0.0000 0.0000; neighbours 12 Mg at 3.31–3.36 Å
Na ×1 at 0.0000 0.0000 0.5000; neighbours 12 Mg at 3.23–3.31 Å
Mg ×3 at 0.0083 0.5042 0.0000; neighbours 10 Mg at 3.23–3.39 Å, 2 K at 3.31 Å
Mg ×3 at 0.9988 0.4994 0.5000; neighbours 10 Mg at 3.17–3.32 Å, 2 Na at 3.31 Å
Mg ×6 at 0.1728 0.8272 0.2577; neighbours 10 Mg at 3.17–3.43 Å, 1 Na at 3.23 Å, 1 K at 3.36 Å
Mg ×2 at 0.6667 0.3333 0.2456; neighbours 12 Mg at 3.25–3.31 Å
Volume 400.6 Å³ per formula unit, formation energy 1.89 eV per formula unit
Same arrangement of atoms: NaMg14Mn, LiMg14Mn, Mg14LaMn, Mg14YNi

KNaMg6
Space group Amm2 (No. 38), 16 atoms in the conventional cell
Cell: a = 5.296 Å, b = 6.421 Å, c = 13.145 Å
K ×2 at 0.0000 0.0000 0.1841; neighbours 2 Na at 3.22 Å, 10 Mg at 3.46–3.75 Å
Na ×2 at 0.0000 0.5000 0.1695; neighbours 2 K at 3.22 Å, 10 Mg at 3.40–3.72 Å
Mg ×4 at 0.0000 0.2540 0.4254; neighbours 8 Mg at 3.16–3.32 Å, 2 K at 3.57–3.75 Å, 2 Na at 3.60–3.72 Å
Mg ×4 at 0.5000 0.7488 0.0563; neighbours 6 Mg at 3.11–3.37 Å, 2 Na at 3.43 Å, 2 K at 3.53 Å
Mg ×2 at 0.5000 0.0000 0.3530; neighbours 8 Mg at 3.11–3.25 Å, 2 K at 3.46 Å
Mg ×2 at 0.5000 0.5000 0.3313; neighbours 8 Mg at 3.22–3.37 Å, 2 Na at 3.40 Å
Volume 223.5 Å³ per formula unit, formation energy 1.39 eV per formula unit

K2Na2MgNd2Nb2O10
Space group P1 (No. 1), 19 atoms in the conventional cell
Cell: a = 5.711 Å, b = 5.814 Å, c = 8.711 Å, α = 84.55 °, β = 85.10 °, γ = 84.95 °
K ×1 at 0.2776 0.7849 0.0394; neighbours 8 O at 2.81–3.27 Å
K ×1 at 0.6292 0.1989 0.8901; neighbours 7 O at 2.57–3.46 Å
Na ×1 at 0.7851 0.8419 0.2606; neighbours 4 O at 2.24–2.56 Å
Na ×1 at 0.2058 0.2422 0.7574; neighbours 5 O at 2.21–2.60 Å
Nd ×1 at 0.2654 0.7715 0.5128; neighbours 8 O at 2.33–3.07 Å
Nd ×1 at 0.8012 0.2951 0.4735; neighbours 7 O at 2.35–2.48 Å
Mg ×1 at 0.8989 0.4030 0.1073; neighbours 3 O at 1.95–2.01 Å
Nb ×1 at 0.7364 0.7208 0.7349; neighbours 5 O at 1.87–1.99 Å
Nb ×1 at 0.3339 0.2735 0.2651; neighbours 5 O at 1.93–2.15 Å
O ×1 at 0.0886 0.0445 0.3327; neighbours 1 Nb at 2.03 Å, 1 Na at 2.34 Å, 2 Nd at 2.35–2.43 Å, 1 K at 3.15 Å
O ×1 at 0.4976 0.5252 0.3226; neighbours 1 Nb at 1.93 Å, 2 Nd at 2.48–2.51 Å, 1 Na at 2.56 Å, 1 K at 3.07 Å
O ×1 at 0.2229 0.2799 0.0454; neighbours 1 Mg at 1.97 Å, 1 Nb at 2.06 Å, 1 Na at 2.55 Å, 3 K at 2.61–2.97 Å
O ×1 at 0.9932 0.5227 0.6322; neighbours 1 Nb at 1.99 Å, 1 Na at 2.21 Å, 2 Nd at 2.33–2.39 Å, 1 K at 3.46 Å
O ×1 at 0.5444 0.5005 0.6523; neighbours 1 Nb at 1.98 Å, 2 Nd at 2.38–2.45 Å, 1 Na at 2.60 Å, 1 K at 2.63 Å
O ×1 at 0.7717 0.6391 0.9450; neighbours 1 Nb at 1.87 Å, 1 Mg at 2.01 Å, 4 K at 2.85–3.28 Å
O ×1 at 0.0295 0.5167 0.2824; neighbours 1 Mg at 1.95 Å, 1 Nb at 2.15 Å, 1 Na at 2.25 Å, 2 Nd at 2.38–3.07 Å, 1 K at 2.86 Å
O ×1 at 0.5218 0.0597 0.4019; neighbours 1 Nb at 1.95 Å, 1 Na at 2.24 Å, 2 Nd at 2.35–2.40 Å
O ×1 at 0.9254 0.9766 0.6646; neighbours 1 Nb at 1.94 Å, 2 Nd at 2.47–2.53 Å, 1 Na at 2.55 Å, 1 K at 2.81 Å
O ×1 at 0.4507 0.9137 0.7346; neighbours 1 Nb at 1.90 Å, 1 Na at 2.28 Å, 1 Nd at 2.52 Å, 2 K at 2.57–2.81 Å
Volume 286.0 Å³ per formula unit, formation energy -50.21 eV per formula unit

K2Na2MgNd2Nb2O10
Space group Pm (No. 6), 19 atoms in the conventional cell
Cell: a = 5.766 Å, b = 5.647 Å, c = 10.602 Å, β = 103.03 °
K ×1 at 0.9553 0.5000 0.8759; neighbours 7 O at 2.55–3.44 Å
K ×1 at 0.1030 0.0000 0.1181; neighbours 7 O at 2.76–3.27 Å
Na ×1 at 0.3197 0.5000 0.6869; neighbours 4 O at 2.25–2.28 Å
Na ×1 at 0.6496 0.0000 0.2854; neighbours 4 O at 2.29–2.31 Å
Nd ×1 at 0.7275 0.5000 0.4837; neighbours 8 O at 2.42–2.51 Å
Nd ×1 at 0.2325 0.0000 0.4933; neighbours 8 O at 2.42–2.51 Å
Mg ×1 at 0.5345 0.0000 0.9152; neighbours 1 O at 1.98 Å
Nb ×1 at 0.1492 0.5000 0.2977; neighbours 5 O at 1.80–1.97 Å
Nb ×1 at 0.8114 0.0000 0.6842; neighbours 5 O at 1.88–1.95 Å
O ×2 at 0.0162 0.7657 0.6324; neighbours 1 Nb at 1.93 Å, 1 Na at 2.28 Å, 2 Nd at 2.51 Å, 1 K at 3.07 Å
O ×2 at 0.5599 0.2307 0.6246; neighbours 1 Nb at 1.95 Å, 1 Na at 2.25 Å, 2 Nd at 2.45–2.48 Å, 1 K at 3.44 Å
O ×1 at 0.8440 0.0000 0.8648; neighbours 1 Nb at 1.88 Å, 1 Mg at 1.98 Å, 3 K at 2.76–2.89 Å
O ×2 at 0.9487 0.2656 0.3603; neighbours 1 Nb at 1.97 Å, 1 Na at 2.29 Å, 2 Nd at 2.42 Å, 1 K at 3.27 Å
O ×2 at 0.4012 0.2648 0.3553; neighbours 1 Nb at 1.96 Å, 1 Na at 2.31 Å, 2 Nd at 2.44 Å, 1 K at 3.09 Å
O ×1 at 0.0711 0.5000 0.1230; neighbours 1 Nb at 1.80 Å, 3 K at 2.55–2.83 Å
Volume 336.3 Å³ per formula unit, formation energy -50.63 eV per formula unit

K2Na2MgNd2Nb2O10
Space group P1 (No. 1), 19 atoms in the conventional cell
Cell: a = 5.651 Å, b = 5.853 Å, c = 8.526 Å, α = 85.77 °, β = 88.38 °, γ = 88.78 °
K ×1 at 0.7203 0.6873 0.8960; neighbours 7 O at 2.65–3.01 Å
K ×1 at 0.2573 0.2699 0.0207; neighbours 8 O at 2.78–3.47 Å
Na ×1 at 0.7540 0.3485 0.2520; neighbours 5 O at 2.19–2.73 Å
Na ×1 at 0.2310 0.7518 0.7736; neighbours 5 O at 2.24–2.63 Å
Nd ×1 at 0.7881 0.7810 0.4897; neighbours 7 O at 2.36–2.49 Å
Nd ×1 at 0.2322 0.2612 0.5095; neighbours 8 O at 2.37–3.12 Å
Mg ×1 at 0.8450 0.9510 0.1386; neighbours 4 O at 1.95–2.06 Å
Nb ×1 at 0.7236 0.2213 0.7439; neighbours 5 O at 1.88–2.00 Å
Nb ×1 at 0.3026 0.7548 0.2640; neighbours 5 O at 1.96–2.24 Å
O ×1 at 0.0396 0.0347 0.3104; neighbours 1 Mg at 1.95 Å, 1 Nb at 2.24 Å, 1 Na at 2.45 Å, 2 Nd at 2.49–2.51 Å, 1 K at 2.98 Å
O ×1 at 0.4991 0.5396 0.3930; neighbours 1 Nb at 1.96 Å, 1 Na at 2.19 Å, 2 Nd at 2.38 Å
O ×1 at 0.1206 0.7907 0.0529; neighbours 1 Mg at 1.95 Å, 1 Nb at 2.09 Å, 1 Na at 2.47 Å, 3 K at 2.76–3.16 Å
O ×1 at 0.5227 0.0012 0.6526; neighbours 1 Nb at 1.95 Å, 1 Na at 2.39 Å, 2 Nd at 2.43–2.50 Å, 1 K at 2.90 Å
O ×1 at 0.4594 0.4248 0.7324; neighbours 1 Nb at 1.89 Å, 1 Na at 2.33 Å, 1 Nd at 2.58 Å, 2 K at 2.65–2.78 Å
O ×1 at 0.7525 0.1757 0.9629; neighbours 1 Nb at 1.88 Å, 1 Mg at 1.99 Å, 1 Na at 2.73 Å, 4 K at 2.88–3.01 Å
O ×1 at 0.5480 0.9832 0.2813; neighbours 1 Nb at 1.96 Å, 1 Mg at 2.06 Å, 1 Na at 2.45 Å, 2 Nd at 2.48–3.12 Å, 1 K at 3.16 Å
O ×1 at 0.0440 0.5477 0.3437; neighbours 1 Nb at 1.99 Å, 1 Na at 2.22 Å, 2 Nd at 2.36 Å, 1 K at 3.47 Å
O ×1 at 0.9767 0.0117 0.6634; neighbours 1 Nb at 2.00 Å, 1 Na at 2.24 Å, 2 Nd at 2.37 Å, 1 K at 3.01 Å
O ×1 at 0.9334 0.4640 0.6680; neighbours 1 Nb at 1.93 Å, 2 Nd at 2.45–2.47 Å, 1 Na at 2.63 Å, 1 K at 2.67 Å
Volume 281.1 Å³ per formula unit, formation energy -50.15 eV per formula unit

K2Na2MgPr2Nb2O10
Space group P4mm (No. 99), 19 atoms in the conventional cell
Cell: a = 5.588 Å, c = 9.229 Å
K ×2 at 0.5000 0.0000 0.0557; neighbours 8 O at 2.80–3.08 Å
Na ×1 at 0.0000 0.0000 0.8433; neighbours 5 O at 2.04–2.71 Å
Na ×1 at 0.5000 0.5000 0.2262; neighbours 5 O at 2.17–2.84 Å
Pr ×2 at 0.0000 0.5000 0.4710; neighbours 8 O at 2.46–2.59 Å
Mg ×1 at 0.0000 0.0000 0.5982; neighbours 4 O at 2.12 Å
Nb ×1 at 0.5000 0.5000 0.7186; neighbours 5 O at 1.84–1.99 Å
Nb ×1 at 0.0000 0.0000 0.2749; neighbours 5 O at 1.94 Å
O ×4 at 0.2437 0.2437 0.3121; neighbours 1 Nb at 1.96 Å, 1 Na at 2.17 Å, 2 Pr at 2.46 Å, 2 K at 3.08 Å
O ×4 at 0.2605 0.7395 0.6524; neighbours 1 Nb at 1.99 Å, 1 Mg at 2.12 Å, 2 Pr at 2.59 Å, 1 Na at 2.71 Å
O ×1 at 0.0000 0.0000 0.0641; neighbours 1 Nb at 1.94 Å, 1 Na at 2.04 Å, 4 K at 2.80 Å
O ×1 at 0.5000 0.5000 0.9180; neighbours 1 Nb at 1.84 Å, 1 Na at 2.84 Å, 4 K at 3.07 Å
Volume 288.2 Å³ per formula unit, formation energy -49.08 eV per formula unit